Crystal structures (calculated, ±0.7 kcal/mol per atom)

### Na7Zn3SnP5SO24
Space group P1 (No. 1), 123 atoms in the conventional cell
Cell: a = 8.860 Å, b = 8.875 Å, c = 21.468 Å, α = 88.35 °, β = 89.79 °, γ = 60.26 °
Na: neighbours 5 to 8 O at 2.24–3.05 Å
Zn: neighbours 4 to 6 O at 1.93–2.32 Å
Sn: neighbours 6 O at 1.97–2.06 Å
P: neighbours 4 O at 1.50–1.59 Å
S: neighbours 4 O at 1.45–1.51 Å
O: neighbours 0 to 1 P at 1.50–1.59 Å, 0 to 1 Zn at 1.93–2.32 Å, 1 to 3 Na at 2.24–3.05 Å, 0 to 1 S at 1.45–1.51 Å, 0 to 1 Sn at 1.97–2.06 Å
Volume 488.3 Å³ per formula unit, formation energy -2207 kcal/mol

### Na2ZnSnP2SO12
Space group Cc (No. 9), 76 atoms in the conventional cell
Cell: a = 15.003 Å, b = 8.767 Å, c = 8.773 Å, β = 124.58 °
Na ×4 at 0.3128 0.5685 0.7391; neighbours 8 O at 2.29–2.91 Å
Na ×4 at 0.2316 0.2416 0.4849; neighbours 6 O at 2.25–2.57 Å
Zn ×4 at 0.1040 0.2472 0.0634; neighbours 6 O at 1.97–2.28 Å
Sn ×4 at 0.3985 0.2521 0.9398; neighbours 6 O at 1.96–2.10 Å
P ×4 at 0.4979 0.4561 0.7438; neighbours 4 O at 1.49–1.58 Å
P ×4 at 0.1529 0.3962 0.7693; neighbours 4 O at 1.50–1.57 Å
S ×4 at 0.3596 0.9083 0.7549; neighbours 4 O at 1.43–1.49 Å
O ×4 at 0.0441 0.0675 0.8994; neighbours 1 P at 1.49 Å, 1 Zn at 1.97 Å, 1 Na at 2.91 Å
O ×4 at 0.9672 0.3770 0.9116; neighbours 1 S at 1.43 Å, 1 Zn at 2.04 Å
O ×4 at 0.1718 0.3535 0.9513; neighbours 1 P at 1.50 Å, 1 Zn at 2.00 Å, 1 Na at 2.29 Å
O ×4 at 0.4179 0.4573 0.0562; neighbours 1 P at 1.58 Å, 1 Sn at 2.01 Å, 2 Na at 2.49–2.83 Å
O ×4 at 0.5458 0.1694 0.1008; neighbours 1 P at 1.55 Å, 1 Sn at 1.96 Å
O ×4 at 0.3455 0.1273 0.0763; neighbours 1 S at 1.49 Å, 1 Sn at 2.08 Å
O ×4 at 0.0802 0.1373 0.2397; neighbours 1 P at 1.50 Å, 1 Zn at 2.02 Å, 1 Na at 2.25 Å
O ×4 at 0.1622 0.4330 0.2557; neighbours 1 P at 1.52 Å, 1 Zn at 2.14 Å, 2 Na at 2.35 Å
O ×4 at 0.2799 0.1756 0.2667; neighbours 1 S at 1.46 Å, 1 Zn at 2.28 Å, 2 Na at 2.34–2.47 Å
O ×4 at 0.4157 0.3485 0.7482; neighbours 1 P at 1.57 Å, 1 Sn at 2.02 Å, 2 Na at 2.44–2.57 Å
O ×4 at 0.3375 0.0749 0.7450; neighbours 1 S at 1.49 Å, 1 Sn at 2.10 Å, 1 Na at 2.40 Å
O ×4 at 0.2424 0.3197 0.7538; neighbours 1 P at 1.57 Å, 1 Sn at 2.04 Å, 2 Na at 2.37–2.46 Å
Volume 237.5 Å³ per formula unit, formation energy -955 kcal/mol

### NaZnSn3P3S3O24
Space group P1 (No. 1), 105 atoms in the conventional cell
Cell: a = 8.299 Å, b = 8.329 Å, c = 22.597 Å, α = 89.43 °, β = 89.82 °, γ = 60.13 °
Na: neighbours 6 O at 2.35–2.88 Å
Zn: neighbours 6 O at 1.93–2.22 Å
Sn: neighbours 6 O at 1.94–2.12 Å
P: neighbours 4 O at 1.48–1.55 Å
S: neighbours 4 O at 1.43–1.49 Å
O: neighbours 0 to 1 S at 1.43–1.49 Å, 0 to 1 Sn at 1.94–2.12 Å, 0 to 1 P at 1.48–1.55 Å, 0 to 1 Zn at 1.93–2.22 Å, 0 to 1 Na at 2.35–2.88 Å
Volume 451.5 Å³ per formula unit, formation energy -1624 kcal/mol

### Na5Zn2Sn2P5SO24
Space group P1 (No. 1), 117 atoms in the conventional cell
Cell: a = 8.754 Å, b = 8.773 Å, c = 21.618 Å, α = 90.36 °, β = 90.18 °, γ = 119.81 °
Na: neighbours 6 to 8 O at 2.28–3.05 Å
Zn: neighbours 4 to 6 O at 1.93–2.30 Å
Sn: neighbours 6 O at 1.96–2.18 Å
P: neighbours 4 O at 1.49–1.58 Å
S: neighbours 4 O at 1.44–1.51 Å
O: neighbours 0 to 1 S at 1.44–1.51 Å, 0 to 1 Zn at 1.93–2.30 Å, 0 to 3 Na at 2.28–3.05 Å, 0 to 1 P at 1.49–1.58 Å, 0 to 1 Sn at 1.96–2.18 Å
Volume 480.1 Å³ per formula unit, formation energy -2069 kcal/mol

### Na3Y3TaP5SO24
Space group P1 (No. 1), 111 atoms in the conventional cell
Cell: a = 8.868 Å, b = 8.898 Å, c = 23.292 Å, α = 90.33 °, β = 90.12 °, γ = 119.81 °
Na: neighbours 4 to 7 O at 2.25–3.04 Å
Y: neighbours 6 to 7 O at 2.14–3.13 Å
Ta: neighbours 6 O at 1.88–2.14 Å
P: neighbours 4 O at 1.49–1.59 Å
S: neighbours 4 O at 1.45–1.50 Å
O: neighbours 0 to 1 P at 1.49–1.59 Å, 0 to 2 Y at 2.14–3.13 Å, 0 to 1 S at 1.45–1.50 Å, 0 to 2 Na at 2.25–3.04 Å, 0 to 1 Ta at 1.88–2.14 Å
Volume 531.6 Å³ per formula unit, formation energy -2464 kcal/mol

### Na3Zn4Ta2P3S6O36
Space group P3c1 (No. 158), 108 atoms in the conventional cell
Cell: a = 8.576 Å, c = 21.891 Å
Na ×2 at 0.6667 0.3333 0.4938; neighbours 6 O at 2.45–2.47 Å
Na ×2 at 0.3333 0.6667 0.8295; neighbours 6 O at 2.37–2.60 Å
Na ×2 at 0.0000 0.0000 0.1606; neighbours 6 O at 2.36–2.50 Å
Ta ×2 at 0.3333 0.6667 0.9783; neighbours 6 O at 1.94–1.98 Å
Ta ×2 at 0.0000 0.0000 0.3157; neighbours 6 O at 1.90–2.05 Å
Zn ×2 at 0.6667 0.3333 0.3543; neighbours 6 O at 2.01–2.05 Å
Zn ×2 at 0.6667 0.3333 0.6459; neighbours 6 O at 2.07–2.12 Å
Zn ×2 at 0.3333 0.6667 0.6872; neighbours 6 O at 2.01–2.11 Å
Zn ×2 at 0.0000 0.0000 0.0160; neighbours 6 O at 1.96–2.18 Å
P ×6 at 0.2988 0.0061 0.9200; neighbours 4 O at 1.48–1.59 Å
S ×6 at 0.9594 0.3296 0.2488; neighbours 4 O at 1.44–1.53 Å
S ×6 at 0.6272 0.6637 0.5860; neighbours 4 O at 1.45–1.53 Å
O ×6 at 0.8593 0.3206 0.3026; neighbours 1 S at 1.44 Å, 1 Zn at 2.05 Å
O ×6 at 0.4438 0.3073 0.6919; neighbours 1 S at 1.45 Å, 1 Zn at 2.07 Å
O ×6 at 0.5306 0.6558 0.6411; neighbours 1 S at 1.45 Å, 1 Zn at 2.01 Å
O ×6 at 0.1372 0.6460 0.0313; neighbours 1 S at 1.53 Å, 1 Ta at 1.98 Å
O ×6 at 0.2221 0.0466 0.9743; neighbours 1 P at 1.48 Å, 1 Zn at 1.96 Å
O ×6 at 0.8046 0.9851 0.3612; neighbours 1 P at 1.59 Å, 1 Ta at 1.90 Å
O ×6 at 0.6436 0.1358 0.4093; neighbours 1 P at 1.48 Å, 1 Zn at 2.01 Å, 1 Na at 2.45 Å
O ×6 at 0.6565 0.5112 0.5808; neighbours 1 S at 1.45 Å, 1 Zn at 2.12 Å, 1 Na at 2.47 Å
O ×6 at 0.3557 0.4924 0.7499; neighbours 1 S at 1.46 Å, 1 Zn at 2.11 Å, 1 Na at 2.37 Å
O ×6 at 0.2783 0.8131 0.9249; neighbours 1 P at 1.58 Å, 1 Ta at 1.94 Å, 1 Na at 2.60 Å
O ×6 at 0.0434 0.8358 0.0822; neighbours 1 S at 1.45 Å, 1 Zn at 2.18 Å, 1 Na at 2.36 Å
O ×6 at 0.9932 0.1712 0.2518; neighbours 1 S at 1.53 Å, 1 Ta at 2.05 Å, 1 Na at 2.50 Å
Volume 697.1 Å³ per formula unit, formation energy -2605 kcal/mol
Same arrangement of atoms: Na3Mg4Ta2P3S6O36, Na3Mg4Nb2P3S6O36, Na3Zn4Nb2P3S6O36

### Na6Zn5TaP3S6O36
Space group Cc (No. 9), 228 atoms in the conventional cell
Cell: a = 15.043 Å, b = 8.739 Å, c = 21.876 Å, β = 91.30 °
Na ×4 at 0.3192 0.3678 0.3923; neighbours 8 O at 2.30–2.82 Å
Na ×4 at 0.0156 0.3367 0.4107; neighbours 7 O at 2.26–2.60 Å
Na ×4 at 0.6662 0.3880 0.0883; neighbours 7 O at 2.29–2.98 Å
Na ×4 at 0.9845 0.9769 0.4995; neighbours 6 O at 2.35–2.58 Å
Na ×4 at 0.8498 0.5045 0.1689; neighbours 5 O at 2.30–2.42 Å
Na ×4 at 0.1519 0.3230 0.8422; neighbours 5 O at 2.30–2.60 Å
Ta ×4 at 0.1704 0.4791 0.6857; neighbours 6 O at 1.91–2.02 Å
Zn ×4 at 0.9946 0.9565 0.6544; neighbours 4 O at 1.91–2.17 Å
Zn ×4 at 0.0188 0.0355 0.3355; neighbours 4 O at 1.93–2.05 Å
Zn ×4 at 0.8307 0.4996 0.3142; neighbours 6 O at 1.97–2.20 Å
Zn ×4 at 0.8357 0.4854 0.0213; neighbours 5 O at 2.03–2.12 Å
Zn ×4 at 0.1777 0.5055 0.9844; neighbours 6 O at 1.96–2.27 Å
P ×4 at 0.0015 0.6660 0.7537; neighbours 4 O at 1.50–1.60 Å
P ×4 at 0.6525 0.6089 0.7380; neighbours 4 O at 1.51–1.60 Å
P ×4 at 0.3198 0.6525 0.0766; neighbours 4 O at 1.50–1.59 Å
S ×4 at 0.3605 0.6156 0.7557; neighbours 4 O at 1.44–1.52 Å
S ×4 at 0.8246 0.2198 0.4156; neighbours 4 O at 1.46–1.49 Å
S ×4 at 0.9755 0.6548 0.4242; neighbours 4 O at 1.47 Å
S ×4 at 0.6787 0.6394 0.4249; neighbours 4 O at 1.45–1.49 Å
S ×4 at 0.1718 0.2204 0.0864; neighbours 4 O at 1.44–1.51 Å
S ×4 at 0.0184 0.6518 0.0755; neighbours 4 O at 1.45–1.51 Å
O ×4 at 0.9858 0.7711 0.7004; neighbours 1 P at 1.50 Å, 1 Zn at 1.91 Å
O ×4 at 0.6046 0.5570 0.6805; neighbours 1 P at 1.51 Å, 1 Zn at 1.95 Å, 1 Na at 2.29 Å
O ×4 at 0.9149 0.1225 0.7021; neighbours 1 S at 1.45 Å, 1 Zn at 2.17 Å
O ×4 at 0.0227 0.2512 0.3135; neighbours 1 P at 1.52 Å, 1 Zn at 1.95 Å, 1 Na at 2.26 Å
O ×4 at 0.3952 0.4889 0.3031; neighbours 1 S at 1.47 Å, 1 Zn at 2.02 Å, 1 Na at 2.52 Å
O ×4 at 0.0970 0.8941 0.2953; neighbours 1 P at 1.52 Å, 1 Zn at 1.93 Å, 1 Na at 2.30 Å
O ×4 at 0.8104 0.2926 0.3555; neighbours 1 S at 1.47 Å, 1 Zn at 2.05 Å, 1 Na at 2.60 Å
O ×4 at 0.9292 0.5521 0.3809; neighbours 1 S at 1.47 Å, 1 Zn at 2.11 Å, 1 Na at 2.37 Å
O ×4 at 0.7407 0.5977 0.3779; neighbours 1 S at 1.45 Å, 1 Zn at 2.14 Å, 1 Na at 2.65 Å
O ×4 at 0.8185 0.6701 0.9653; neighbours 1 S at 1.46 Å, 1 Zn at 2.04 Å
O ×4 at 0.7112 0.4069 0.9860; neighbours 1 S at 1.47 Å, 1 Zn at 2.12 Å, 1 Na at 2.36 Å
O ×4 at 0.9358 0.3609 0.9848; neighbours 1 S at 1.47 Å, 1 Zn at 2.03 Å
O ×4 at 0.1854 0.3227 0.0358; neighbours 1 S at 1.44 Å, 1 Zn at 1.96 Å
O ×4 at 0.2871 0.6103 0.0129; neighbours 1 P at 1.51 Å, 1 Zn at 1.97 Å, 1 Na at 2.70 Å
O ×4 at 0.0632 0.5949 0.0214; neighbours 1 S at 1.46 Å, 1 Zn at 2.07 Å, 1 Na at 2.58 Å
O ×4 at 0.1656 0.6861 0.6441; neighbours 1 S at 1.51 Å, 1 Ta at 2.02 Å
O ×4 at 0.0692 0.4037 0.6317; neighbours 1 S at 1.51 Å, 1 Ta at 2.02 Å
O ×4 at 0.2493 0.4101 0.6234; neighbours 1 P at 1.59 Å, 1 Ta at 1.92 Å, 1 Na at 2.98 Å
O ×4 at 0.0892 0.8658 0.5783; neighbours 1 S at 1.46 Å, 2 Na at 2.45–2.50 Å
O ×4 at 0.0197 0.1823 0.5752; neighbours 1 S at 1.45 Å, 2 Na at 2.30–2.49 Å
O ×4 at 0.4082 0.4228 0.5894; neighbours 1 P at 1.50 Å, 1 Zn at 1.93 Å, 1 Na at 2.35 Å
O ×4 at 0.9111 0.1416 0.4197; neighbours 1 S at 1.47 Å, 3 Na at 2.33–2.82 Å
O ×4 at 0.9684 0.8158 0.4056; neighbours 1 S at 1.47 Å, 2 Na at 2.30–2.50 Å
O ×4 at 0.5899 0.5684 0.4156; neighbours 1 S at 1.48 Å, 1 Zn at 2.05 Å, 2 Na at 2.58–2.60 Å
O ×4 at 0.9276 0.4499 0.2580; neighbours 1 P at 1.51 Å, 1 Zn at 1.97 Å, 1 Na at 2.30 Å
O ×4 at 0.8413 0.7371 0.2819; neighbours 1 S at 1.44 Å, 1 Zn at 2.20 Å, 1 Na at 2.70 Å
O ×4 at 0.7418 0.4673 0.2458; neighbours 1 P at 1.51 Å, 1 Zn at 2.00 Å, 1 Na at 2.39 Å
O ×4 at 0.7472 0.6161 0.0945; neighbours 1 S at 1.46 Å, 2 Na at 2.34–2.42 Å
O ×4 at 0.8182 0.3256 0.0872; neighbours 1 P at 1.53 Å, 1 Zn at 2.03 Å, 2 Na at 2.35–2.41 Å
O ×4 at 0.9291 0.5903 0.0803; neighbours 1 S at 1.45 Å, 1 Zn at 2.10 Å, 1 Na at 2.42 Å
O ×4 at 0.2531 0.3981 0.9181; neighbours 1 S at 1.49 Å, 1 Zn at 2.08 Å, 2 Na at 2.32–2.35 Å
O ×4 at 0.1671 0.6917 0.9217; neighbours 1 S at 1.49 Å, 1 Zn at 2.13 Å, 2 Na at 2.30–2.45 Å
O ×4 at 0.0699 0.3927 0.9258; neighbours 1 S at 1.48 Å, 1 Zn at 2.27 Å, 2 Na at 2.31–2.52 Å
O ×4 at 0.0881 0.5658 0.7409; neighbours 1 P at 1.60 Å, 1 Ta at 1.91 Å
O ×4 at 0.1709 0.2881 0.7288; neighbours 1 P at 1.60 Å, 1 Ta at 1.92 Å, 1 Na at 2.52 Å
O ×4 at 0.2709 0.5458 0.7375; neighbours 1 S at 1.52 Å, 1 Ta at 1.96 Å
Volume 718.8 Å³ per formula unit, formation energy -2732 kcal/mol

### Na9Zn5TaP6S3O36
Space group Cc (No. 9), 240 atoms in the conventional cell
Cell: a = 15.397 Å, b = 8.915 Å, c = 21.315 Å, β = 90.09 °
Na ×4 at 0.4977 0.8581 0.2359; neighbours 8 O at 2.33–3.05 Å
Na ×4 at 0.1745 0.8863 0.5961; neighbours 7 O at 2.30–3.02 Å
Na ×4 at 0.3473 0.3074 0.5980; neighbours 7 O at 2.29–2.57 Å
Na ×4 at 0.6420 0.3088 0.9085; neighbours 7 O at 2.38–3.04 Å
Na ×4 at 0.8338 0.8673 0.9129; neighbours 7 O at 2.32–2.96 Å
Na ×4 at 0.5213 0.8058 0.9121; neighbours 8 O at 2.32–3.05 Å
Na ×4 at 0.4980 0.5051 0.4979; neighbours 6 O at 2.31–2.38 Å
Na ×4 at 0.6710 0.9889 0.8271; neighbours 6 O at 2.36–2.56 Å
Na ×4 at 0.4698 0.1759 0.0985; neighbours 7 O at 2.32–2.68 Å
Ta ×4 at 0.3298 0.0064 0.3140; neighbours 6 O at 1.91–2.00 Å
Zn ×4 at 0.9958 0.0010 0.3482; neighbours 6 O at 2.00–2.26 Å
Zn ×4 at 0.4983 0.5022 0.6627; neighbours 4 O at 1.94–2.33 Å
Zn ×4 at 0.6669 0.9923 0.6882; neighbours 6 O at 1.98–2.19 Å
Zn ×4 at 0.6664 0.0004 0.9769; neighbours 6 O at 2.09–2.12 Å
Zn ×4 at 0.3338 0.9882 0.0120; neighbours 4 O at 1.94–2.26 Å
P ×4 at 0.6444 0.6554 0.2516; neighbours 4 O at 1.52–1.57 Å
P ×4 at 0.4999 0.2044 0.2535; neighbours 4 O at 1.51–1.59 Å
P ×4 at 0.8475 0.1515 0.2534; neighbours 4 O at 1.50–1.59 Å
P ×4 at 0.4794 0.1431 0.9222; neighbours 4 O at 1.52–1.56 Å
P ×4 at 0.3331 0.6982 0.9233; neighbours 4 O at 1.52–1.56 Å
P ×4 at 0.1853 0.1404 0.9259; neighbours 4 O at 1.52–1.56 Å
S ×4 at 0.8150 0.1293 0.5797; neighbours 4 O at 1.46–1.48 Å
S ×4 at 0.6522 0.7131 0.5778; neighbours 4 O at 1.46–1.48 Å
S ×4 at 0.5182 0.1581 0.5809; neighbours 4 O at 1.46–1.48 Å
O ×4 at 0.5849 0.6320 0.3076; neighbours 1 P at 1.52 Å, 1 Zn at 2.00 Å, 2 Na at 2.38–2.86 Å
O ×4 at 0.5138 0.2969 0.3120; neighbours 1 P at 1.51 Å, 1 Zn at 2.00 Å, 1 Na at 2.32 Å
O ×4 at 0.8849 0.0836 0.3125; neighbours 1 P at 1.51 Å, 1 Zn at 2.01 Å, 1 Na at 2.32 Å
O ×4 at 0.4086 0.3639 0.6969; neighbours 1 P at 1.54 Å, 1 Zn at 1.99 Å, 2 Na at 2.36–2.55 Å
O ×4 at 0.4842 0.7043 0.6946; neighbours 1 P at 1.52 Å, 1 Zn at 1.94 Å, 1 Na at 2.32 Å
O ×4 at 0.1090 0.9161 0.6920; neighbours 1 P at 1.52 Å, 1 Zn at 1.97 Å, 1 Na at 2.30 Å
O ×4 at 0.7649 0.0480 0.6266; neighbours 1 S at 1.46 Å, 1 Zn at 2.06 Å, 1 Na at 2.57 Å
O ×4 at 0.6319 0.8273 0.6245; neighbours 1 S at 1.46 Å, 1 Zn at 2.07 Å, 1 Na at 2.56 Å
O ×4 at 0.5682 0.1194 0.6369; neighbours 1 S at 1.46 Å, 1 Zn at 2.19 Å, 2 Na at 2.38–3.02 Å
O ×4 at 0.5656 0.8842 0.0237; neighbours 1 S at 1.47 Å, 1 Zn at 2.12 Å, 1 Na at 2.57 Å
O ×4 at 0.6526 0.2155 0.0150; neighbours 1 S at 1.48 Å, 1 Zn at 2.09 Å, 1 Na at 2.42 Å
O ×4 at 0.7799 0.9084 0.0169; neighbours 1 S at 1.48 Å, 1 Zn at 2.11 Å, 1 Na at 2.40 Å
O ×4 at 0.4325 0.1049 0.9831; neighbours 1 P at 1.52 Å, 1 Zn at 1.94 Å, 1 Na at 2.60 Å
O ×4 at 0.3348 0.7799 0.9860; neighbours 1 P at 1.52 Å, 1 Zn at 1.94 Å, 1 Na at 2.52 Å
O ×4 at 0.2268 0.0912 0.9877; neighbours 1 P at 1.53 Å, 1 Zn at 1.96 Å, 1 Na at 2.46 Å
O ×4 at 0.2468 0.9116 0.3719; neighbours 1 P at 1.56 Å, 1 Ta at 1.97 Å, 1 Na at 2.96 Å
O ×4 at 0.3319 0.1808 0.3705; neighbours 1 P at 1.56 Å, 1 Ta at 1.97 Å, 2 Na at 3.04 Å
O ×4 at 0.4245 0.9179 0.3663; neighbours 1 P at 1.56 Å, 1 Ta at 2.00 Å, 2 Na at 3.04 Å
O ×4 at 0.0971 0.9343 0.4194; neighbours 1 P at 1.52 Å, 1 Zn at 2.26 Å, 3 Na at 2.35–2.44 Å
O ×4 at 0.4148 0.3966 0.4185; neighbours 1 P at 1.52 Å, 1 Zn at 2.16 Å, 3 Na at 2.33–2.45 Å
O ×4 at 0.4873 0.6873 0.4182; neighbours 1 P at 1.52 Å, 1 Zn at 2.24 Å, 3 Na at 2.36–2.42 Å
O ×4 at 0.9060 0.0750 0.5817; neighbours 1 S at 1.48 Å, 1 Zn at 2.33 Å, 3 Na at 2.37–2.57 Å
O ×4 at 0.5820 0.5998 0.5783; neighbours 1 S at 1.48 Å, 3 Na at 2.31–2.68 Å
O ×4 at 0.5039 0.3217 0.5792; neighbours 1 S at 1.48 Å, 3 Na at 2.38–2.71 Å
O ×4 at 0.7556 0.8987 0.7429; neighbours 1 P at 1.50 Å, 1 Zn at 1.98 Å, 1 Na at 2.36 Å
O ×4 at 0.5705 0.9137 0.7467; neighbours 1 P at 1.52 Å, 1 Zn at 2.06 Å, 2 Na at 2.33–2.40 Å
O ×4 at 0.6600 0.1776 0.7448; neighbours 1 P at 1.52 Å, 1 Zn at 2.05 Å, 2 Na at 2.44–2.53 Å
O ×4 at 0.5677 0.0652 0.9154; neighbours 1 P at 1.53 Å, 1 Zn at 2.09 Å, 3 Na at 2.42–2.56 Å
O ×4 at 0.7506 0.1052 0.9135; neighbours 1 P at 1.53 Å, 1 Zn at 2.09 Å, 3 Na at 2.44–2.48 Å
O ×4 at 0.6785 0.8108 0.9185; neighbours 1 P at 1.53 Å, 1 Zn at 2.11 Å, 3 Na at 2.42–2.52 Å
O ×4 at 0.4329 0.9188 0.0850; neighbours 1 S at 1.48 Å, 1 Zn at 2.26 Å, 2 Na at 2.38–2.43 Å
O ×4 at 0.2353 0.8618 0.0907; neighbours 1 S at 1.47 Å, 2 Na at 2.29–2.44 Å
O ×4 at 0.3141 0.2086 0.0909; neighbours 1 S at 1.47 Å, 2 Na at 2.31–2.42 Å
O ×4 at 0.2342 0.0797 0.2657; neighbours 1 P at 1.57 Å, 1 Ta at 1.91 Å
O ×4 at 0.4148 0.1063 0.2623; neighbours 1 P at 1.59 Å, 1 Ta at 1.93 Å, 1 Na at 2.62 Å
O ×4 at 0.3439 0.8278 0.2631; neighbours 1 P at 1.59 Å, 1 Ta at 1.94 Å, 1 Na at 2.45 Å
Volume 731.5 Å³ per formula unit, formation energy -3193 kcal/mol